## Relaxed crystal structures (calculated, ±0.05 eV/atom)

### Ni4LaEu3O12
Space group P1 (No. 1), 20 atoms in the conventional cell
Cell: a = 5.308 Å, b = 5.449 Å, c = 7.541 Å, α = 90.08 °, β = 90.08 °, γ = 90.08 °
La ×1 at 0.5084 0.5460 0.2495; neighbours 12 O at 2.38–3.33 Å
Eu ×1 at 0.9873 0.0566 0.2503; neighbours 10 O at 2.29–3.19 Å
Eu ×1 at 0.4880 0.4397 0.7491; neighbours 10 O at 2.30–3.20 Å
Eu ×1 at 0.0125 0.9439 0.7503; neighbours 12 O at 2.30–3.29 Å
Ni ×1 at 0.0008 0.5009 0.9970; neighbours 6 O at 1.97–2.03 Å
Ni ×1 at 0.4997 0.9966 0.5016; neighbours 6 O at 1.98–2.03 Å
Ni ×1 at 0.9982 0.5003 0.5031; neighbours 6 O at 1.87–1.91 Å
Ni ×1 at 0.5022 0.9995 0.9975; neighbours 6 O at 1.87–1.91 Å
O ×1 at 0.4143 0.9934 0.2424; neighbours 2 Ni at 1.91–2.01 Å, 2 Eu at 2.29–3.06 Å, 2 La at 2.49–3.05 Å
O ×1 at 0.0656 0.4770 0.2573; neighbours 2 Ni at 1.89–2.00 Å, 2 Eu at 2.33–3.19 Å, 2 La at 2.38–2.98 Å
O ×1 at 0.5870 0.0193 0.7568; neighbours 2 Ni at 1.87–1.98 Å, 4 Eu at 2.30–3.20 Å
O ×1 at 0.9123 0.5249 0.7435; neighbours 2 Ni at 1.87–1.97 Å, 4 Eu at 2.30–3.21 Å
O ×1 at 0.7939 0.8068 0.0412; neighbours 2 Ni at 1.90–2.02 Å, 2 Eu at 2.32–2.59 Å, 1 La at 2.61 Å
O ×1 at 0.7137 0.2971 0.4661; neighbours 2 Ni at 1.89–2.01 Å, 1 La at 2.39 Å, 3 Eu at 2.55–3.29 Å
O ×1 at 0.1962 0.2137 0.5466; neighbours 2 Ni at 1.91–2.03 Å, 3 Eu at 2.34–2.63 Å, 1 La at 3.33 Å
O ×1 at 0.3053 0.7133 0.9508; neighbours 2 Ni at 1.91–2.02 Å, 2 Eu at 2.34–2.51 Å, 1 La at 2.66 Å
O ×1 at 0.2152 0.1996 0.9537; neighbours 2 Ni at 1.90–2.03 Å, 3 Eu at 2.33–2.66 Å, 1 La at 3.31 Å
O ×1 at 0.2876 0.6976 0.5476; neighbours 2 Ni at 1.90–2.01 Å, 2 Eu at 2.33–2.51 Å, 1 La at 2.67 Å
O ×1 at 0.8096 0.7923 0.4588; neighbours 2 Ni at 1.91–2.01 Å, 2 Eu at 2.33–2.58 Å, 1 La at 2.61 Å
O ×1 at 0.7023 0.2815 0.0370; neighbours 2 Ni at 1.89–2.01 Å, 1 La at 2.39 Å, 3 Eu at 2.53–3.28 Å
Volume 218.1 Å³ per formula unit, formation energy -2.339 eV/atom

---

### LaEuPd2
Space group Fm-3m (No. 225), 16 atoms in the conventional cell
Cell: a = 7.238 Å
La ×4 at 0.0000 0.5000 0.0000; neighbours 8 Pd at 3.13 Å, 6 Eu at 3.62 Å, 12 La at 5.12 Å
Eu ×4 at 0.5000 0.0000 0.5000; neighbours 8 Pd at 3.13 Å, 6 La at 3.62 Å
Pd ×8 at 0.2500 0.7500 0.2500; neighbours 4 La at 3.13 Å, 4 Eu at 3.13 Å
Volume 94.8 Å³ per formula unit, formation energy -0.700 eV/atom

---

### LaEuPd6
Space group P4/mmm (No. 123), 8 atoms in the conventional cell
Cell: a = 4.126 Å, c = 8.248 Å
La ×1 at 0.0000 0.0000 0.5000; neighbours 12 Pd at 2.92–2.95 Å, 2 Eu at 4.12 Å, 4 La at 4.13 Å
Eu ×1 at 0.0000 0.0000 0.0000; neighbours 12 Pd at 2.89–2.92 Å, 2 La at 4.12 Å, 4 Eu at 4.13 Å
Pd ×1 at 0.5000 0.5000 0.0000; neighbours 8 Pd at 2.89 Å, 4 Eu at 2.92 Å
Pd ×1 at 0.5000 0.5000 0.5000; neighbours 4 La at 2.92 Å, 8 Pd at 2.95 Å
Pd ×4 at 0.5000 0.0000 0.2446; neighbours 8 Pd at 2.89–2.95 Å, 2 Eu at 2.89 Å, 2 La at 2.95 Å
Volume 140.4 Å³ per formula unit, formation energy -0.721 eV/atom

---

## Relaxed crystal structures (±0.05 eV per atom)

### LaEuPt2
Space group Fm-3m (No. 225), 16 atoms in the conventional cell
Cell: a = 7.194 Å
La ×4 at 0.5000 0.0000 0.0000
Eu ×4 at 0.0000 0.0000 0.0000
Pt ×8 at 0.7500 0.2500 0.2500
Volume 93.1 Å³ per formula unit, formation energy -3.53 eV per formula unit

---

### LaEuS2
Space group R-3m (No. 166), 12 atoms in the conventional cell
Cell: a = 4.127 Å, c = 20.423 Å
La ×3 at 0.0000 0.0000 0.5000
Eu ×3 at 0.3333 0.6667 0.6667
S ×6 at 0.6667 0.3333 0.5834
Volume 100.4 Å³ per formula unit, formation energy -9.63 eV per formula unit